# Relaxed crystal structure (calculated, from a machine-learned potential, ±1.5 kcal/mol per atom)

NpCo2Si2
Space group I4/mmm (No. 139), 10 atoms in the conventional cell
Cell: a = 3.865 Å, c = 9.783 Å
Np ×2 at 0.5000 0.5000 0.5000
Co ×4 at 0.0000 0.5000 0.2500
Si ×4 at 0.5000 0.5000 0.1256
Volume 73.1 Å³ per formula unit, formation energy -76 kcal/mol
Same arrangement of atoms: PuFe2Si2, NdCu2Ge2, HoCo2Ge2, LaNi2P2